Mixtures of solids and their lowest-energy products at 0 K (computed, from a machine-learned potential)

MgO + TcO2: no products of lower energy found
Tl2Te3 + Ho2Te3 -> 2 Te + 2 HoTlTe2   -0.44 ± 0.4 eV

* * *

Relaxed crystal structures (±0.7 kcal/mol per atom)

### MgSc2V2O7
Space group Cm (No. 8), 24 atoms in the conventional cell
Cell: a = 6.231 Å, b = 9.073 Å, c = 5.404 Å, β = 97.17 °
Mg ×2 at 0.0790 0.0000 0.3914; neighbours 6 O at 1.98–2.33 Å
Sc ×4 at 0.5118 0.8209 0.5077; neighbours 6 O at 2.04–2.17 Å
V ×2 at 0.7177 0.0000 0.1041; neighbours 5 O at 1.90–2.12 Å
V ×2 at 0.2622 0.0000 0.9038; neighbours 5 O at 1.78–2.16 Å
O ×4 at 0.8011 0.8438 0.3287; neighbours 1 V at 1.90 Å, 2 Sc at 2.14–2.16 Å, 1 Mg at 2.23 Å
O ×2 at 0.5722 0.0000 0.7662; neighbours 2 V at 1.93–2.16 Å, 2 Sc at 2.15 Å
O ×2 at 0.4181 0.0000 0.2519; neighbours 2 V at 2.01–2.12 Å, 2 Sc at 2.17 Å, 1 Mg at 2.33 Å
O ×2 at 0.0082 0.0000 0.0236; neighbours 2 V at 1.78–1.91 Å, 1 Mg at 1.98 Å
O ×4 at 0.2064 0.8496 0.6426; neighbours 1 V at 1.96 Å, 1 Mg at 2.02 Å, 2 Sc at 2.04–2.14 Å
Volume 151.6 Å³ per formula unit, formation energy -837 kcal/mol

---

### MgSc2V2O7
Space group C2 (No. 5), 24 atoms in the conventional cell
Cell: a = 6.112 Å, b = 9.379 Å, c = 5.243 Å, β = 102.81 °
Mg ×2 at 0.5000 0.7134 0.0000; neighbours 5 O at 1.92–2.17 Å
Sc ×2 at 0.5000 0.8324 0.5000; neighbours 6 O at 2.07–2.12 Å
Sc ×2 at 0.5000 0.1841 0.5000; neighbours 6 O at 2.11–2.30 Å
V ×4 at 0.2638 0.0003 0.8821; neighbours 5 O at 1.85–2.09 Å
O ×4 at 0.2573 0.8090 0.7302; neighbours 1 V at 1.96 Å, 1 Mg at 2.02 Å, 2 Sc at 2.11 Å
O ×4 at 0.2175 0.1886 0.7265; neighbours 1 V at 1.94 Å, 2 Sc at 2.07–2.30 Å, 1 Mg at 2.17 Å
O ×4 at 0.4343 0.0086 0.2415; neighbours 2 V at 1.94–2.09 Å, 2 Sc at 2.11 Å
O ×2 at 0.5000 0.5085 0.0000; neighbours 2 V at 1.85 Å, 1 Mg at 1.92 Å
Volume 146.5 Å³ per formula unit, formation energy -836 kcal/mol

---

### MgSc2V2O8
Space group C2 (No. 5), 26 atoms in the conventional cell
Cell: a = 6.097 Å, b = 14.077 Å, c = 4.849 Å, β = 128.49 °
Mg ×2 at 0.5000 0.5169 0.0000; neighbours 4 O at 1.97 Å
Sc ×2 at 0.5000 0.8370 0.0000; neighbours 6 O at 2.03–2.25 Å
Sc ×2 at 0.0000 0.6804 0.5000; neighbours 6 O at 2.05–2.14 Å
V ×2 at 0.0000 0.8214 0.0000; neighbours 6 O at 1.85–2.09 Å
V ×2 at 0.5000 0.6803 0.5000; neighbours 6 O at 1.83–2.16 Å
O ×4 at 0.2389 0.7878 0.4806; neighbours 2 V at 1.88–2.16 Å, 2 Sc at 2.09–2.14 Å
O ×4 at 0.6892 0.5976 0.4246; neighbours 1 V at 1.83 Å, 1 Mg at 1.98 Å, 1 Sc at 2.05 Å
O ×4 at 0.2617 0.7201 0.0236; neighbours 2 V at 1.89–2.09 Å, 2 Sc at 2.06–2.25 Å
O ×4 at 0.7816 0.9132 0.9973; neighbours 1 V at 1.85 Å, 1 Mg at 1.97 Å, 1 Sc at 2.03 Å
Volume 162.9 Å³ per formula unit, formation energy -927 kcal/mol

---

### MgSeO3
Space group Pnma (No. 62), 20 atoms in the conventional cell
Cell: a = 5.904 Å, b = 7.622 Å, c = 4.981 Å
Mg ×4 at 0.5000 0.0000 0.5000; neighbours 6 O at 2.09–2.18 Å
Se ×4 at 0.5228 0.2500 0.9820; neighbours 3 O at 1.71 Å
O ×8 at 0.6819 0.4212 0.8624; neighbours 1 Se at 1.71 Å, 2 Mg at 2.09–2.18 Å
O ×4 at 0.5697 0.2500 0.3200; neighbours 1 Se at 1.71 Å, 2 Mg at 2.15 Å
Volume 56.0 Å³ per formula unit, formation energy -218 kcal/mol

---

### MgSeO9
Space group P1 (No. 1), 11 atoms in the conventional cell
Cell: a = 4.083 Å, b = 5.949 Å, c = 7.422 Å, α = 72.93 °, β = 86.41 °, γ = 77.38 °
Mg ×1 at 0.2535 0.0135 0.7780; neighbours 6 O at 2.00–2.34 Å
Se ×1 at 0.3325 0.5801 0.5774; neighbours 4 O at 1.59–1.95 Å
O ×1 at 0.5820 0.5284 0.4148; neighbours 1 Se at 1.59 Å
O ×1 at 0.1293 0.3730 0.6821; neighbours 1 Se at 1.62 Å, 1 Mg at 2.00 Å
O ×1 at 0.4508 0.6984 0.7263; neighbours 1 Se at 1.62 Å, 1 Mg at 2.01 Å
O ×1 at 0.1141 0.4536 0.1180; neighbours 1 O at 1.21 Å
O ×1 at 0.9983 0.8552 0.4413; neighbours 1 O at 1.29 Å, 1 Se at 1.95 Å
O ×1 at 0.5900 0.9589 0.9893; neighbours 1 O at 1.34 Å, 1 Mg at 2.06 Å
O ×1 at 0.7522 0.0169 0.8243; neighbours 1 O at 1.34 Å, 2 Mg at 2.05–2.09 Å
O ×1 at 0.9111 0.3500 0.0861; neighbours 1 O at 1.21 Å
O ×1 at 0.0143 0.0437 0.4906; neighbours 1 O at 1.29 Å, 1 Mg at 2.34 Å
Volume 168.2 Å³ per formula unit, formation energy -151 kcal/mol

---

### MgSe2O5
Space group Pbcn (No. 60), 32 atoms in the conventional cell
Cell: a = 6.756 Å, b = 10.333 Å, c = 6.009 Å
Mg ×4 at 0.5000 0.5594 0.2500; neighbours 6 O at 2.08 Å
Se ×8 at 0.6310 0.8455 0.0304; neighbours 3 O at 1.65–1.82 Å
O ×4 at 0.0000 0.5689 0.7500; neighbours 2 Se at 1.82 Å
O ×8 at 0.6918 0.7088 0.1566; neighbours 1 Se at 1.65 Å, 1 Mg at 2.09 Å
O ×8 at 0.8407 0.0674 0.5463; neighbours 1 Se at 1.68 Å, 2 Mg at 2.08 Å
Volume 104.9 Å³ per formula unit, formation energy -282 kcal/mol

---

### MgSeO4
Space group Pnma (No. 62), 24 atoms in the conventional cell
Cell: a = 8.988 Å, b = 6.684 Å, c = 4.884 Å
Mg ×4 at 0.0000 0.5000 0.0000; neighbours 6 O at 1.99–2.24 Å
Se ×4 at 0.1810 0.2500 0.4766; neighbours 4 O at 1.62–1.65 Å
O ×4 at 0.6227 0.2500 0.7047; neighbours 1 Se at 1.64 Å, 2 Mg at 2.24 Å
O ×8 at 0.3755 0.9528 0.8296; neighbours 1 Se at 1.62 Å, 1 Mg at 1.99 Å
O ×4 at 0.6360 0.7500 0.5539; neighbours 1 Se at 1.65 Å, 2 Mg at 2.09 Å
Volume 73.4 Å³ per formula unit, formation energy -236 kcal/mol

---

### MgZn4Se8O20
Space group P1 (No. 1), 33 atoms in the conventional cell
Cell: a = 5.949 Å, b = 6.910 Å, c = 10.895 Å, α = 89.07 °, β = 86.73 °, γ = 89.35 °
Mg ×1 at 0.2134 0.4675 0.3031; neighbours 5 O at 2.00–2.15 Å
Zn ×1 at 0.2286 0.8810 0.0528; neighbours 4 O at 1.92–2.11 Å
Zn ×1 at 0.7367 0.5279 0.4784; neighbours 4 O at 1.97–2.03 Å
Zn ×1 at 0.7150 0.0371 0.9383; neighbours 6 O at 2.03–2.22 Å
Zn ×1 at 0.2379 0.5266 0.5797; neighbours 6 O at 2.01–2.25 Å
Se ×1 at 0.9955 0.2768 0.1111; neighbours 3 O at 1.68–1.71 Å
Se ×1 at 0.5021 0.1628 0.3694; neighbours 3 O at 1.65–1.85 Å
Se ×1 at 0.0048 0.8455 0.3246; neighbours 3 O at 1.69–1.81 Å
Se ×1 at 0.6710 0.6605 0.1400; neighbours 2 O at 1.76–1.86 Å
Se ×1 at 0.9864 0.6477 0.8421; neighbours 3 O at 1.66–1.80 Å
Se ×1 at 0.5164 0.8996 0.6628; neighbours 3 O at 1.65–1.82 Å
Se ×1 at 0.9671 0.1405 0.6493; neighbours 3 O at 1.65–1.81 Å
Se ×1 at 0.4377 0.3759 0.8422; neighbours 3 O at 1.66–1.84 Å
O ×1 at 0.3210 0.0318 0.4541; neighbours 1 Se at 1.65 Å
O ×1 at 0.7671 0.2877 0.0279; neighbours 1 Se at 1.68 Å, 1 Zn at 2.04 Å
O ×1 at 0.7523 0.0097 0.5741; neighbours 2 Se at 1.81 Å
O ×1 at 0.2218 0.5377 0.9144; neighbours 2 Se at 1.80–1.84 Å
O ×1 at 0.9118 0.3699 0.2506; neighbours 1 Se at 1.71 Å, 1 Mg at 2.04 Å
O ×1 at 0.3660 0.2240 0.2445; neighbours 1 Se at 1.67 Å, 1 Mg at 2.00 Å
O ×1 at 0.1768 0.7290 0.2212; neighbours 1 Se at 1.69 Å, 1 Mg at 2.02 Å, 1 Zn at 2.11 Å
O ×1 at 0.7259 0.7698 0.2902; neighbours 2 Se at 1.81–1.86 Å
O ×1 at 0.0985 0.7123 0.7043; neighbours 1 Se at 1.66 Å, 1 Zn at 2.02 Å
O ×1 at 0.6301 0.8341 0.7922; neighbours 1 Se at 1.65 Å, 1 Zn at 2.22 Å
O ×1 at 0.8269 0.2090 0.7765; neighbours 1 Se at 1.65 Å, 1 Zn at 2.19 Å
O ×1 at 0.3273 0.3321 0.7078; neighbours 1 Se at 1.67 Å, 1 Zn at 2.01 Å
O ×1 at 0.9562 0.3443 0.5588; neighbours 1 Se at 1.71 Å, 2 Zn at 2.03–2.13 Å
O ×1 at 0.3886 0.1675 0.9157; neighbours 1 Se at 1.66 Å, 1 Zn at 2.16 Å
O ×1 at 0.0121 0.8561 0.9199; neighbours 1 Se at 1.70 Å, 2 Zn at 2.00–2.16 Å
O ×1 at 0.5289 0.6895 0.5841; neighbours 1 Se at 1.70 Å, 2 Zn at 1.99–2.08 Å
O ×1 at 0.0298 0.6527 0.4313; neighbours 1 Se at 1.76 Å, 2 Zn at 1.99–2.25 Å, 1 Mg at 2.15 Å
O ×1 at 0.5494 0.8532 0.0579; neighbours 1 Se at 1.76 Å, 2 Zn at 1.92–2.03 Å
O ×1 at 0.9928 0.0333 0.1410; neighbours 1 Se at 1.71 Å, 1 Zn at 1.96 Å
O ×1 at 0.4543 0.4068 0.4335; neighbours 1 Se at 1.85 Å, 2 Zn at 1.97–2.16 Å, 1 Mg at 2.11 Å
Volume 447.0 Å³ per formula unit, formation energy -906 kcal/mol

* * *

MgG2O4 in Cm (No. 8): G = V, Cr, Fe, Co and Ni (±3 kJ/mol per atom)

compound  a (Å)   b (Å)  c (Å)   β (°)  G–O distance (Å)  formation energy (kJ/mol)
MgV2O4    10.295  5.917  19.674  100.3  1.89              -1811
MgCr2O4   10.077  5.892  19.853  103.5  1.86              -1656
MgFe2O4   10.233  5.913  19.589  100.1  1.87              -1433
MgCo2O4   9.966   5.741  19.051  100.4  1.83              -1194
MgNi2O4   10.010  5.768  19.264  101.0  1.85              -1069